# Crystal structures (calculated, ±0.03 eV/atom)

### CuBi2O4
Space group P4/ncc (No. 130), 28 atoms in the conventional cell, origin choice 2
Cell: a = 8.480 Å, c = 5.772 Å
Cu ×4 at 0.7500 0.7500 0.0776; neighbours 4 O at 1.93 Å
Bi ×8 at 0.4180 0.9180 0.2500; neighbours 6 O at 2.13–2.75 Å
O ×16 at 0.3582 0.0502 0.9093; neighbours 1 Cu at 1.93 Å, 3 Bi at 2.13–2.75 Å
Volume 103.8 Å³ per formula unit, formation energy -1.111 eV/atom

### Cu3Bi2P2O14
Space group P-1 (No. 2), 21 atoms in the conventional cell
Cell: a = 6.477 Å, b = 6.577 Å, c = 8.466 Å, α = 88.39 °, β = 67.85 °, γ = 65.36 °
Cu ×1 at 0.5000 0.0000 0.0000; neighbours 4 O at 1.92–1.95 Å
Cu ×1 at 0.5000 0.0000 0.5000; neighbours 4 O at 1.89–1.96 Å
Cu ×1 at 0.0000 0.0000 0.5000; neighbours 4 O at 1.88–1.97 Å
Bi ×2 at 0.1178 0.7450 0.0551; neighbours 6 O at 2.09–2.88 Å
P ×2 at 0.5327 0.6527 0.2497; neighbours 4 O at 1.52–1.56 Å
O ×2 at 0.7876 0.8422 0.5585; neighbours 1 O at 1.30 Å, 2 Cu at 1.96 Å
O ×2 at 0.3142 0.6076 0.7832; neighbours 1 P at 1.55 Å, 1 Bi at 2.16 Å
O ×2 at 0.5406 0.7087 0.0677; neighbours 1 P at 1.56 Å, 1 Cu at 1.92 Å, 2 Bi at 2.69–2.80 Å
O ×2 at 0.8175 0.9690 0.9913; neighbours 1 Cu at 1.95 Å, 2 Bi at 2.09–2.15 Å
O ×2 at 0.6582 0.7687 0.3092; neighbours 1 P at 1.53 Å, 1 Cu at 1.89 Å, 1 Bi at 2.88 Å
O ×2 at 0.2649 0.7228 0.3743; neighbours 1 P at 1.52 Å, 1 Cu at 1.88 Å
O ×2 at 0.2461 0.2327 0.2942; neighbours 1 O at 1.30 Å
Volume 300.0 Å³ per formula unit, formation energy -1.260 eV/atom

### Cu4PbBi3Se4O4
Space group I4mm (No. 107), 32 atoms in the conventional cell
Cell: a = 5.530 Å, c = 18.228 Å
Cu ×8 at 0.2511 0.2511 0.7507; neighbours 4 Se at 2.47–2.49 Å
Bi ×2 at 0.5000 0.5000 0.5620; neighbours 4 O at 2.25 Å, 4 Se at 3.37 Å
Bi ×4 at 0.0000 0.5000 0.9329; neighbours 4 O at 2.28 Å, 4 Se at 3.29–3.31 Å
Pb ×2 at 0.0000 0.0000 0.5759; neighbours 4 O at 2.46 Å, 4 Se at 3.24 Å
Se ×2 at 0.5000 0.5000 0.8356; neighbours 4 Cu at 2.49 Å, 4 Bi at 3.29 Å
Se ×2 at 0.0000 0.0000 0.8336; neighbours 4 Cu at 2.48 Å, 4 Bi at 3.31 Å
Se ×4 at 0.5000 0.0000 0.6682; neighbours 4 Cu at 2.47 Å, 2 Pb at 3.24 Å, 2 Bi at 3.37 Å
O ×8 at 0.2441 0.2441 0.9971; neighbours 3 Bi at 2.25–2.28 Å, 1 Pb at 2.46 Å
Volume 278.7 Å³ per formula unit, formation energy -0.723 eV/atom

### Sr2Cu2PbYBiO8
Space group Cm (No. 8), 30 atoms in the conventional cell
Cell: a = 29.478 Å, b = 3.743 Å, c = 3.825 Å, β = 94.37 °
Sr ×2 at 0.8806 0.5000 0.4348; neighbours 9 O at 2.54–2.87 Å
Sr ×2 at 0.6158 0.0000 0.5652; neighbours 9 O at 2.52–2.76 Å
Y ×2 at 0.9991 0.5000 0.4997; neighbours 8 O at 2.34–2.43 Å
Cu ×2 at 0.9432 0.0000 0.9676; neighbours 5 O at 1.89–2.24 Å
Cu ×2 at 0.5553 0.5000 0.0321; neighbours 5 O at 1.88–2.41 Å
Bi ×2 at 0.7088 0.5000 0.1800; neighbours 4 O at 2.11–2.73 Å
Pb ×2 at 0.7934 0.0000 0.8458; neighbours 4 O at 2.17–2.98 Å
O ×2 at 0.8671 0.0000 0.9228; neighbours 1 Pb at 2.17 Å, 1 Cu at 2.24 Å, 4 Sr at 2.69–2.72 Å
O ×2 at 0.6374 0.5000 0.0730; neighbours 1 Bi at 2.11 Å, 1 Cu at 2.41 Å, 4 Sr at 2.74–2.76 Å
O ×2 at 0.9512 0.0000 0.4722; neighbours 2 Cu at 1.93 Å, 2 Y at 2.34 Å, 2 Sr at 2.79 Å
O ×2 at 0.5499 0.0000 0.0297; neighbours 2 Cu at 1.88 Å, 2 Y at 2.43 Å, 2 Sr at 2.71–2.73 Å
O ×2 at 0.5503 0.5000 0.5292; neighbours 2 Cu at 1.92 Å, 2 Y at 2.40 Å, 2 Sr at 2.68 Å
O ×2 at 0.9528 0.5000 0.9726; neighbours 2 Cu at 1.89 Å, 2 Y at 2.35 Å, 2 Sr at 2.85–2.87 Å
O ×2 at 0.7953 0.5000 0.4890; neighbours 2 Pb at 2.32 Å, 1 Sr at 2.54 Å, 1 Bi at 2.73 Å
O ×2 at 0.7000 0.0000 0.4862; neighbours 2 Bi at 2.23 Å, 1 Sr at 2.52 Å, 1 Pb at 2.98 Å
Volume 210.4 Å³ per formula unit, formation energy -2.062 eV/atom